Crystal structures (calculated, from a machine-learned potential, ±0.07 eV/atom)

### MgCo6O8F4
Space group Cm (No. 8), 38 atoms in the conventional cell
Cell: a = 8.197 Å, b = 6.085 Å, c = 8.543 Å, β = 90.67 °
Mg ×2 at 0.7141 0.0000 0.0151; neighbours 3 O at 1.85–1.97 Å, 1 F at 1.86 Å
Co ×2 at 0.0322 0.0000 0.0004; neighbours 3 O at 1.82–1.89 Å, 3 F at 1.85–1.90 Å
Co ×2 at 0.0065 0.0000 0.3370; neighbours 4 O at 1.81–1.92 Å, 2 F at 2.00–2.31 Å
Co ×2 at 0.0219 0.0000 0.6423; neighbours 3 O at 1.81–1.95 Å, 3 F at 1.94–2.23 Å
Co ×2 at 0.4549 0.0000 0.1775; neighbours 4 O at 1.82–1.99 Å, 1 F at 2.09 Å
Co ×2 at 0.4618 0.0000 0.8283; neighbours 4 O at 1.80–1.92 Å, 1 F at 2.32 Å
Co ×2 at 0.4255 0.0000 0.5018; neighbours 5 O at 1.86–2.04 Å
O ×2 at 0.1771 0.0000 0.4937; neighbours 3 Co at 1.81–2.04 Å
O ×4 at 0.4878 0.8091 0.3386; neighbours 3 Co at 1.82–1.89 Å
O ×4 at 0.5195 0.8097 0.9994; neighbours 3 Co at 1.89–1.99 Å, 1 Mg at 1.97 Å
O ×4 at 0.4686 0.8096 0.6674; neighbours 3 Co at 1.80–1.95 Å
O ×2 at 0.8852 0.0000 0.1584; neighbours 2 Co at 1.81 Å, 1 Mg at 1.85 Å
F ×2 at 0.2024 0.0000 0.1444; neighbours 3 Co at 1.85–2.31 Å
F ×2 at 0.1785 0.0000 0.8303; neighbours 3 Co at 1.90–2.32 Å
F ×2 at 0.8620 0.0000 0.8520; neighbours 1 Mg at 1.86 Å, 2 Co at 1.87–2.23 Å
F ×2 at 0.8344 0.0000 0.5009; neighbours 2 Co at 1.94–2.00 Å
Volume 213.0 Å³ per formula unit, formation energy -1.439 eV/atom

---

### ZnC2N2
Space group P4_2nm (No. 102), 10 atoms in the conventional cell
Cell: a = 5.942 Å, c = 5.933 Å
Zn ×2 at 0.5000 0.5000 0.2572; neighbours 2 N at 1.98 Å, 2 C at 2.01 Å
C ×4 at 0.6999 0.3001 0.4424; neighbours 1 N at 1.16 Å, 1 Zn at 2.01 Å
N ×4 at 0.3129 0.3129 0.0540; neighbours 1 C at 1.16 Å, 1 Zn at 1.98 Å
Volume 104.7 Å³ per formula unit, formation energy 0.136 eV/atom
Same arrangement of atoms: CdC2N2

---

### NaBaBiZrO6
Space group F-43m (No. 216), 40 atoms in the conventional cell
Cell: a = 8.267 Å
Ba ×4 at 0.5000 0.5000 0.5000; neighbours 12 O at 2.92 Å
Na ×4 at 0.5000 0.5000 0.0000; neighbours 12 O at 2.92 Å
Zr ×4 at 0.2500 0.7500 0.2500; neighbours 6 O at 2.07 Å
Bi ×4 at 0.2500 0.7500 0.7500; neighbours 6 O at 2.06 Å
O ×24 at 0.9997 0.7500 0.2500; neighbours 1 Bi at 2.06 Å, 1 Zr at 2.07 Å, 2 Na at 2.92 Å, 2 Ba at 2.92 Å
Volume 141.3 Å³ per formula unit, formation energy -2.438 eV/atom
Same arrangement of atoms: KCaCeNbO6, BaCaHfZrO6, SrCaMnWO6, SrLaCrSnO6

---

### Pu3Zn
Space group P6_3/mmc (No. 194), 8 atoms in the conventional cell
Cell: a = 6.463 Å, c = 5.211 Å
Pu ×6 at 0.1726 0.3452 0.2500; neighbours 14 Pu at 3.12–4.66 Å, 4 Zn at 3.17–3.23 Å
Zn ×2 at 0.3333 0.6667 0.7500; neighbours 12 Pu at 3.17–3.23 Å
Volume 94.3 Å³ per formula unit, formation energy -0.076 eV/atom
Same arrangement of atoms: Th3V, Mn3Ir

---

### Na3AlInP3O12
Space group P1 (No. 1), 120 atoms in the conventional cell
Cell: a = 8.683 Å, b = 8.704 Å, c = 21.544 Å, α = 89.69 °, β = 89.84 °, γ = 60.12 °
Na: neighbours 6 to 9 O at 2.28–3.04 Å
Al: neighbours 6 O at 1.80–2.02 Å
In: neighbours 6 O at 2.01–2.25 Å
P: neighbours 4 O at 1.50–1.56 Å
O: neighbours 1 P at 1.50–1.56 Å, 0 to 1 In at 2.01–2.25 Å, 1 to 3 Na at 2.28–3.04 Å, 0 to 1 Al at 1.80–2.02 Å
Volume 235.3 Å³ per formula unit, formation energy -2.635 eV/atom

---

### LuC2
Space group Immm (No. 71), 6 atoms in the conventional cell
Cell: a = 3.531 Å, b = 4.662 Å, c = 4.858 Å
Lu ×2 at 0.0000 0.0000 0.5000; neighbours 8 C at 2.44–2.51 Å, 12 Lu at 3.53–4.66 Å
C ×4 at 0.5000 0.6394 0.5000; neighbours 1 C at 1.30 Å, 4 Lu at 2.44–2.51 Å
Volume 40.0 Å³ per formula unit, formation energy -0.218 eV/atom

---

### CrW2O8
Space group P-1 (No. 2), 11 atoms in the conventional cell
Cell: a = 4.822 Å, b = 5.004 Å, c = 6.406 Å, α = 69.19 °, β = 89.61 °, γ = 75.87 °
Cr ×1 at 0.5000 0.0000 0.0000; neighbours 6 O at 1.85–1.95 Å
W ×2 at 0.7647 0.5299 0.8082; neighbours 6 O at 1.69–2.46 Å
O ×2 at 0.8507 0.7452 0.5602; neighbours 1 W at 1.69 Å
O ×2 at 0.6241 0.2632 0.7423; neighbours 1 W at 1.81 Å, 1 Cr at 1.91 Å
O ×2 at 0.8699 0.7169 0.0335; neighbours 2 W at 1.93–2.10 Å, 1 Cr at 1.95 Å
O ×2 at 0.5927 0.2242 0.1519; neighbours 1 Cr at 1.85 Å, 2 W at 1.93–2.46 Å
Volume 139.6 Å³ per formula unit, formation energy -2.023 eV/atom

---

### DyTiCo11
Space group Imm2 (No. 44), 26 atoms in the conventional cell
Cell: a = 4.661 Å, b = 8.337 Å, c = 8.313 Å
Dy ×2 at 0.0000 0.0000 0.9940; neighbours 19 Co at 2.89–3.21 Å, 1 Ti at 3.12 Å, 2 Dy at 4.66 Å
Ti ×2 at 0.0000 0.0000 0.3699; neighbours 13 Co at 2.30–2.83 Å, 1 Dy at 3.12 Å
Co ×2 at 0.5000 0.0000 0.7727; neighbours 10 Co at 2.38–2.62 Å, 2 Dy at 2.97 Å
Co ×2 at 0.5000 0.0000 0.2209; neighbours 8 Co at 2.42–2.61 Å, 2 Ti at 2.64 Å, 2 Dy at 3.00 Å
Co ×4 at 0.0000 0.2825 0.5003; neighbours 9 Co at 2.38–2.65 Å, 1 Ti at 2.59 Å, 2 Dy at 2.95 Å
Co ×8 at 0.7520 0.2471 0.7482; neighbours 9 Co at 2.31–2.57 Å, 1 Ti at 2.62 Å, 2 Dy at 3.12–3.21 Å
Co ×2 at 0.0000 0.0000 0.6467; neighbours 1 Ti at 2.30 Å, 12 Co at 2.51–2.88 Å, 1 Dy at 2.89 Å
Co ×4 at 0.5000 0.8581 0.5013; neighbours 11 Co at 2.37–2.88 Å, 2 Ti at 2.83 Å, 1 Dy at 2.99 Å
Volume 161.5 Å³ per formula unit, formation energy -0.130 eV/atom